## Crystal structures (calculated, from a machine-learned potential, ±5 kJ/mol per atom)

BaAl4S7
Space group Pmn2_1 (No. 31), 24 atoms in the conventional cell
Cell: a = 14.733 Å, b = 6.183 Å, c = 5.847 Å
Ba ×2; neighbours 12 S at 3.39–3.70 Å
Al ×4; neighbours 4 S at 2.22–2.30 Å
Al ×4; neighbours 4 S at 2.20–2.30 Å
S ×2; neighbours 2 Al at 2.22 Å, 2 Ba at 3.40–3.53 Å
S ×4; neighbours 2 Al at 2.20–2.23 Å, 2 Ba at 3.39–3.70 Å
S ×4; neighbours 2 Al at 2.20–2.22 Å, 2 Ba at 3.50–3.57 Å
S ×4; neighbours 3 Al at 2.29 Å, 1 Ba at 3.67 Å
Volume 266.3 Å³ per formula unit, formation energy -1844 kJ/mol

BaAl2S4
Space group Pa-3 (No. 205), 84 atoms in the conventional cell
Cell: a = 12.586 Å
Ba ×8; neighbours 9 S at 3.16–3.84 Å
Ba ×4; neighbours 12 S at 3.53–3.57 Å
Al ×24; neighbours 4 S at 2.23–2.25 Å
S ×24; neighbours 2 Al at 2.23–2.25 Å, 2 Ba at 3.16–3.57 Å
S ×24; neighbours 2 Al at 2.24–2.25 Å, 3 Ba at 3.24–3.84 Å
Volume 166.1 Å³ per formula unit, formation energy -1198 kJ/mol

Ba3AlSb3
Space group Cmce (No. 64), 56 atoms in the conventional cell
Cell: a = 21.055 Å, b = 7.158 Å, c = 14.032 Å
Ba ×16; neighbours 1 Al at 3.40 Å, 6 Sb at 3.51–3.76 Å, 10 Ba at 4.58–5.34 Å
Ba ×8; neighbours 6 Sb at 3.47–3.76 Å, 2 Al at 3.54 Å, 9 Ba at 4.58–5.34 Å
Al ×8; neighbours 4 Sb at 2.70–2.72 Å, 4 Ba at 3.40–3.54 Å
Sb ×16; neighbours 1 Al at 2.70 Å, 6 Ba at 3.47–3.64 Å
Sb ×8; neighbours 2 Al at 2.72 Å, 6 Ba at 3.51–3.76 Å
Volume 264.4 Å³ per formula unit, formation energy -749 kJ/mol

Ba7Al4Sb9
Space group Pmmn (No. 59), 40 atoms in the conventional cell
Cell: a = 10.806 Å, b = 17.991 Å, c = 7.110 Å
Ba ×4; neighbours 8 Sb at 3.46–4.32 Å, 1 Al at 3.59 Å, 7 Ba at 4.58–5.19 Å
Ba ×8; neighbours 7 Sb at 3.44–3.76 Å, 2 Al at 3.59–4.16 Å, 7 Ba at 4.47–5.09 Å
Ba ×2; neighbours 6 Sb at 3.29–3.82 Å, 4 Al at 3.36–3.62 Å, 6 Ba at 4.53–5.19 Å
Al ×4; neighbours 4 Sb at 2.60–2.72 Å, 4 Ba at 3.36–3.59 Å
Al ×4; neighbours 4 Sb at 2.67–2.73 Å, 3 Ba at 3.62–4.16 Å
Sb ×8; neighbours 2 Al at 2.67–2.72 Å, 5 Ba at 3.41–3.65 Å
Sb ×4; neighbours 1 Al at 2.60 Å, 6 Ba at 3.44–3.81 Å
Sb ×2; neighbours 2 Al at 2.72 Å, 1 Sb at 3.27 Å, 6 Ba at 3.74–4.22 Å
Sb ×2; neighbours 2 Al at 2.73 Å, 1 Sb at 3.27 Å, 6 Ba at 3.66–4.32 Å
Sb ×2; neighbours 2 Al at 2.67 Å, 6 Ba at 3.29–3.82 Å
Volume 691.0 Å³ per formula unit, formation energy -1868 kJ/mol


## Crystal structure (±0.05 eV per atom)

Ba14AlSb11
Space group I4_1/acd (No. 142), 208 atoms in the conventional cell, origin choice 2
Cell: a = 18.202 Å, c = 24.081 Å
Ba ×32 at 0.3175 0.9077 0.3436; neighbours 6 Sb at 3.46–4.05 Å, 9 Ba at 3.90–4.85 Å
Ba ×32 at 0.0453 0.9289 0.8285; neighbours 6 Sb at 3.47–3.69 Å, 9 Ba at 3.90–4.85 Å
Ba ×32 at 0.8742 0.2696 0.2494; neighbours 6 Sb at 3.43–3.94 Å, 1 Al at 3.81 Å, 9 Ba at 4.08–4.85 Å
Ba ×16 at 0.7500 0.1072 0.5000; neighbours 6 Sb at 3.40–3.74 Å, 8 Ba at 3.97–4.24 Å
Al ×8 at 0.0000 0.7500 0.1250; neighbours 4 Sb at 2.78 Å, 4 Ba at 3.81 Å
Sb ×32 at 0.3672 0.0246 0.4535; neighbours 8 Ba at 3.40–4.05 Å
Sb ×32 at 0.8690 0.7522 0.0658; neighbours 1 Al at 2.78 Å, 7 Ba at 3.43–3.94 Å
Sb ×16 at 0.3709 0.1209 0.8750; neighbours 1 Sb at 3.32 Å, 8 Ba at 3.49–3.74 Å
Sb ×8 at 0.0000 0.2500 0.6250; neighbours 2 Sb at 3.32 Å, 8 Ba at 3.54–3.79 Å
Volume 997.3 Å³ per formula unit, formation energy -32.35 eV per formula unit